Isostructural NiTi3Q2P6O24, Q = V, Mn, Fe and Co, R3 (No. 146) (calculated, ±0.03 eV per atom)

compound,a (Å),c (Å),volume per formula unit (Å³),Q–O distance (Å),formation energy (eV per formula unit)
NiTi3V2P6O24,8.514,20.519,429.4,2.13,-95.18
NiTi3Mn2P6O24,8.519,20.800,435.8,2.15,-95.45
NiTi3Fe2P6O24,8.525,20.433,428.7,2.11,-92.18
NiTi3Co2P6O24,8.505,20.393,425.9,2.10,-91.27

Relaxed crystal structures (±1.2 kcal/mol per atom)

Mg2Ni3TiS8
Space group R-3m (No. 166), 42 atoms in the conventional cell
Cell: a = 7.099 Å, c = 17.315 Å
Mg ×6 at 0.6667 0.3333 0.4621; neighbours 4 S at 2.40 Å
Ti ×3 at 0.6667 0.3333 0.8333; neighbours 6 S at 2.42 Å
Ni ×9 at 0.3333 0.1667 0.6667; neighbours 6 S at 2.35–2.38 Å
S ×18 at 0.3030 0.1515 0.4109; neighbours 2 Ni at 2.38 Å, 1 Mg at 2.41 Å, 1 Ti at 2.42 Å
S ×6 at 0.0000 0.0000 0.7326; neighbours 3 Ni at 2.35 Å, 1 Mg at 2.40 Å
Volume 252.0 Å³ per formula unit, formation energy -282 kcal/mol

---

Er2TcCu
Space group Fm-3m (No. 225), 16 atoms in the conventional cell
Cell: a = 6.774 Å
Er ×8 at 0.7500 0.2500 0.7500; neighbours 4 Tc at 2.93 Å, 4 Cu at 2.93 Å, 6 Er at 3.39 Å
Cu ×4 at 0.5000 0.0000 0.0000; neighbours 8 Er at 2.93 Å, 6 Tc at 3.39 Å
Tc ×4 at 0.0000 0.0000 0.0000; neighbours 8 Er at 2.93 Å, 6 Cu at 3.39 Å
Volume 77.7 Å³ per formula unit, formation energy -11 kcal/mol

---

Rb3YI6
Space group Fm-3m (No. 225), 40 atoms in the conventional cell
Cell: a = 12.673 Å
Rb ×8 at 0.7500 0.2500 0.2500; neighbours 12 I at 4.48 Å
Rb ×4 at 0.5000 0.5000 0.5000; neighbours 6 I at 3.36 Å
Y ×4 at 0.0000 0.5000 0.5000; neighbours 6 I at 2.98 Å
I ×24 at 0.7349 0.0000 0.5000; neighbours 1 Y at 2.98 Å, 5 Rb at 3.36–4.48 Å
Volume 508.9 Å³ per formula unit, formation energy -371 kcal/mol

---

Mn5H10As4O20
Space group C2/c (No. 15), 156 atoms in the conventional cell
Cell: a = 17.971 Å, b = 9.271 Å, c = 9.764 Å, β = 96.11 °
Mn ×4 at 0.5000 0.3954 0.7500; neighbours 6 O at 2.13–2.23 Å
Mn ×8 at 0.8160 0.5858 0.1856; neighbours 6 O at 2.12–2.32 Å
Mn ×8 at 0.8259 0.9709 0.1374; neighbours 6 O at 2.14–2.30 Å
As ×8 at 0.9162 0.8171 0.4111; neighbours 4 O at 1.66–1.72 Å
As ×8 at 0.6596 0.2385 0.6259; neighbours 4 O at 1.67–1.70 Å
H ×8 at 0.5200 0.2078 0.5130; neighbours 1 O at 1.00 Å
H ×8 at 0.7075 0.8733 0.5249; neighbours 1 O at 0.99 Å
H ×8 at 0.7654 0.8508 0.4156; neighbours 1 O at 0.98 Å
H ×8 at 0.5660 0.0894 0.7775; neighbours 1 O at 0.98 Å
H ×8 at 0.5372 0.9525 0.8574; neighbours 1 O at 0.97 Å
O ×8 at 0.9238 0.9361 0.2860; neighbours 1 As at 1.66 Å, 2 Mn at 2.13–2.18 Å
O ×8 at 0.8374 0.7249 0.3646; neighbours 1 As at 1.67 Å, 1 Mn at 2.17 Å
O ×8 at 0.9160 0.8956 0.5655; neighbours 1 As at 1.67 Å, 2 Mn at 2.21 Å
O ×8 at 0.6641 0.2619 0.4547; neighbours 1 As at 1.70 Å, 2 Mn at 2.15–2.19 Å
O ×8 at 0.7063 0.0882 0.6772; neighbours 1 As at 1.67 Å, 2 Mn at 2.16–2.29 Å
O ×8 at 0.7020 0.3782 0.7109; neighbours 1 As at 1.68 Å, 2 Mn at 2.12–2.14 Å
O ×8 at 0.5688 0.2288 0.6577; neighbours 1 As at 1.70 Å, 1 Mn at 2.23 Å
O ×8 at 0.9894 0.6977 0.4213; neighbours 1 H at 1.00 Å, 1 As at 1.72 Å
O ×8 at 0.7434 0.9237 0.4714; neighbours 2 H at 0.98 Å, 2 Mn at 2.30–2.32 Å
O ×8 at 0.5800 0.0133 0.8450; neighbours 2 H at 0.97 Å, 1 Mn at 2.13 Å
Volume 404.4 Å³ per formula unit, formation energy -1429 kcal/mol

---

U2Te3
Space group Pnma (No. 62), 20 atoms in the conventional cell
Cell: a = 12.084 Å, b = 4.324 Å, c = 11.778 Å
U ×4 at 0.5163 0.2500 0.3115; neighbours 7 Te at 3.12–3.19 Å, 6 U at 4.26–4.65 Å
U ×4 at 0.1977 0.2500 0.4990; neighbours 8 Te at 3.16–3.63 Å, 6 U at 4.26–4.65 Å
Te ×4 at 0.6191 0.2500 0.5567; neighbours 5 U at 3.12–3.16 Å
Te ×4 at 0.2250 0.7500 0.7013; neighbours 5 U at 3.13–3.63 Å
Te ×4 at 0.9554 0.2500 0.6224; neighbours 5 U at 3.12–3.27 Å
Volume 153.8 Å³ per formula unit, formation energy -130 kcal/mol

---

Ho5In3
Space group I4/mcm (No. 140), 32 atoms in the conventional cell
Cell: a = 12.067 Å, c = 5.941 Å
Ho ×16 at 0.7198 0.5818 0.0000; neighbours 6 In at 3.17–3.43 Å, 9 Ho at 3.39–4.00 Å
Ho ×4 at 0.0000 0.5000 0.7500; neighbours 10 Ho at 2.97–3.82 Å, 4 In at 3.13 Å
In ×8 at 0.1617 0.6617 0.0000; neighbours 10 Ho at 3.13–3.43 Å
In ×4 at 0.5000 0.5000 0.7500; neighbours 2 In at 2.97 Å, 8 Ho at 3.20 Å
Volume 216.3 Å³ per formula unit, formation energy -95 kcal/mol

---

CuCrHfS4
Space group P1 (No. 1), 28 atoms in the conventional cell
Cell: a = 6.612 Å, b = 6.952 Å, c = 11.121 Å, α = 94.64 °, β = 96.48 °, γ = 99.49 °
Hf ×1 at 0.9437 0.1397 0.5893; neighbours 7 S at 2.45–3.00 Å
Hf ×1 at 0.4047 0.0960 0.4124; neighbours 7 S at 2.45–2.80 Å
Hf ×1 at 0.9511 0.9502 0.2315; neighbours 6 S at 2.42–2.67 Å
Hf ×1 at 0.5628 0.0297 0.7724; neighbours 6 S at 2.45–2.67 Å
Cr ×1 at 0.1404 0.4451 0.8763; neighbours 6 S at 2.26–2.68 Å
Cr ×1 at 0.4982 0.3376 0.1270; neighbours 6 S at 2.35–2.51 Å
Cr ×1 at 0.9406 0.4552 0.2433; neighbours 6 S at 2.37–2.57 Å
Cr ×1 at 0.5453 0.5358 0.7591; neighbours 6 S at 2.30–2.53 Å
Cu ×1 at 0.1031 0.8557 0.8487; neighbours 3 S at 2.22–2.30 Å
Cu ×1 at 0.0014 0.7186 0.6019; neighbours 4 S at 2.27–2.76 Å
Cu ×1 at 0.4750 0.6850 0.4091; neighbours 4 S at 2.29–2.54 Å
Cu ×1 at 0.4281 0.7531 0.1114; neighbours 4 S at 2.26–2.42 Å
S ×1 at 0.1373 0.7341 0.3762; neighbours 2 Cu at 2.31–2.76 Å, 1 Cr at 2.43 Å, 2 Hf at 2.63–2.80 Å
S ×1 at 0.7489 0.6497 0.1251; neighbours 1 Cu at 2.34 Å, 2 Cr at 2.37–2.51 Å, 1 Hf at 2.42 Å
S ×1 at 0.4233 0.7732 0.8945; neighbours 2 Cu at 2.30–2.42 Å, 2 Cr at 2.44–2.68 Å, 1 Hf at 2.45 Å
S ×1 at 0.6657 0.7662 0.6231; neighbours 2 Cu at 2.33–2.54 Å, 1 Cr at 2.39 Å, 2 Hf at 2.60–3.00 Å
S ×1 at 0.6304 0.2925 0.6129; neighbours 1 Cr at 2.43 Å, 3 Hf at 2.51–2.67 Å
S ×1 at 0.4481 0.2947 0.8994; neighbours 3 Cr at 2.43–2.50 Å, 1 Hf at 2.50 Å
S ×1 at 0.7867 0.1715 0.1111; neighbours 2 Cr at 2.37–2.40 Å, 1 Hf at 2.43 Å
S ×1 at 0.0959 0.2630 0.3913; neighbours 1 Cr at 2.44 Å, 3 Hf at 2.51–2.67 Å
S ×1 at 0.9503 0.1236 0.8242; neighbours 1 Cu at 2.28 Å, 1 Cr at 2.37 Å, 2 Hf at 2.53–2.62 Å
S ×1 at 0.1708 0.4700 0.6660; neighbours 1 Cu at 2.33 Å, 2 Cr at 2.39–2.53 Å, 1 Hf at 2.55 Å
S ×1 at 0.6015 0.4136 0.3378; neighbours 1 Cu at 2.31 Å, 2 Cr at 2.36–2.57 Å, 1 Hf at 2.62 Å
S ×1 at 0.3144 0.0302 0.1744; neighbours 1 Cu at 2.27 Å, 1 Cr at 2.41 Å, 2 Hf at 2.54–2.63 Å
S ×1 at 0.1951 0.4740 0.1015; neighbours 1 Cu at 2.26 Å, 3 Cr at 2.35–2.48 Å
S ×1 at 0.7173 0.9543 0.3937; neighbours 1 Cu at 2.29 Å, 3 Hf at 2.45–2.61 Å
S ×1 at 0.2534 0.9873 0.6131; neighbours 1 Cu at 2.27 Å, 3 Hf at 2.45–2.66 Å
S ×1 at 0.8664 0.6005 0.8734; neighbours 1 Cu at 2.22 Å, 2 Cr at 2.26–2.30 Å
Volume 124.6 Å³ per formula unit, formation energy -168 kcal/mol

---

Ca2LaGeS4Cl3
Space group Cmc2_1 (No. 36), 44 atoms in the conventional cell
Cell: a = 9.294 Å, b = 17.269 Å, c = 6.328 Å
Ca ×8 at 0.2148 0.0813 0.4256; neighbours 3 Cl at 2.73–2.80 Å, 4 S at 2.82–3.16 Å
La ×4 at 0.0000 0.3073 0.4334; neighbours 5 S at 2.85–3.23 Å, 3 Cl at 2.87 Å
Ge ×4 at 0.5000 0.3419 0.4995; neighbours 4 S at 2.20–2.22 Å
S ×4 at 0.5000 0.3375 0.1502; neighbours 1 Ge at 2.21 Å, 2 Ca at 2.82 Å, 1 La at 2.85 Å
S ×8 at 0.8126 0.2169 0.1464; neighbours 1 Ge at 2.22 Å, 1 Ca at 2.94 Å, 2 La at 2.96–3.23 Å
S ×4 at 0.0000 0.0395 0.1274; neighbours 1 Ge at 2.20 Å, 4 Ca at 2.84–3.16 Å
Cl ×8 at 0.1791 0.4369 0.3248; neighbours 2 Ca at 2.73–2.76 Å, 1 La at 2.87 Å
Cl ×4 at 0.5000 0.1245 0.3464; neighbours 2 Ca at 2.80 Å, 1 La at 2.87 Å
Volume 253.9 Å³ per formula unit, formation energy -526 kcal/mol

Mg6TiNi polymorphs (±1.2 kcal/mol)

A) P2/m, 156.0 Å³ per formula unit, relative energy 0.8 kcal/mol
   Mg: 0 to 2 Ni at 2.74–3.14 Å, 8 to 10 Mg at 2.82–3.44 Å, 2 Ti at 2.89–3.70 Å
   Ti: 2 Ni at 2.49–3.42 Å, 12 Mg at 2.89–3.70 Å
   Ni: 2 Ti at 2.49–3.42 Å, 8 Mg at 2.74–3.14 Å
B) Amm2, 155.6 Å³ per formula unit, relative energy 0.0 kcal/mol
   Mg: 0 to 2 Ni at 2.82–3.06 Å, 8 to 10 Mg at 2.89–3.18 Å, 0 to 2 Ti at 2.92–3.30 Å
   Ti: 2 Ni at 2.70 Å, 10 Mg at 2.92–3.30 Å
   Ni: 2 Ti at 2.70 Å, 8 Mg at 2.82–3.06 Å

Relaxed crystal structure (±0.03 eV/atom)

Ni2Ti3VP6O24
Space group R3 (No. 146), 108 atoms in the conventional cell
Cell: a = 8.524 Å, c = 20.310 Å
Ti ×3 at 0.3333 0.6667 0.0207; neighbours 6 O at 1.85–2.02 Å
Ti ×3 at 0.3333 0.6667 0.8083; neighbours 6 O at 1.96–2.07 Å
Ti ×3 at 0.3333 0.6667 0.3124; neighbours 6 O at 1.85–2.02 Å
V ×3 at 0.3333 0.6667 0.5268; neighbours 6 O at 1.94–2.03 Å
Ni ×3 at 0.3333 0.6667 0.6675; neighbours 6 O at 2.10 Å
Ni ×3 at 0.3333 0.6667 0.1665; neighbours 6 O at 2.13 Å
P ×9 at 0.6636 0.6267 0.0847; neighbours 4 O at 1.50–1.55 Å
P ×9 at 0.2980 0.2985 0.2489; neighbours 4 O at 1.50–1.55 Å
O ×9 at 0.5302 0.6850 0.3571; neighbours 1 P at 1.54 Å, 1 Ti at 1.85 Å
O ×9 at 0.8328 0.8115 0.0729; neighbours 1 P at 1.53 Å, 1 Ti at 2.07 Å, 1 Ni at 2.11 Å
O ×9 at 0.6661 0.5309 0.1461; neighbours 1 P at 1.50 Å, 1 V at 1.94 Å
O ×9 at 0.4972 0.6533 0.0899; neighbours 1 P at 1.55 Å, 1 Ti at 2.02 Å, 1 Ni at 2.13 Å
O ×9 at 0.2056 0.2010 0.1869; neighbours 1 P at 1.50 Å, 1 Ti at 1.96 Å
O ×9 at 0.4830 0.3150 0.2611; neighbours 1 P at 1.53 Å, 1 V at 2.03 Å, 1 Ni at 2.10 Å
O ×9 at 0.3225 0.4903 0.2435; neighbours 1 P at 1.55 Å, 1 Ti at 2.02 Å, 1 Ni at 2.14 Å
O ×9 at 0.3476 0.4851 0.9758; neighbours 1 P at 1.54 Å, 1 Ti at 1.85 Å
Volume 426.0 Å³ per formula unit, formation energy -2.594 eV/atom
Same arrangement of atoms: CrFe3Sn2P6O24, Cr2Fe3VP6O24, Co2Fe3SbP6O24, Co2Ti3VP6O24

MgNi2Ti2O6 polymorphs (±7 meV/atom)

1) P1, 113.4 Å³ per formula unit, relative energy 0 meV/atom; a = 5.184 Å, b = 5.188 Å, c = 5.356 Å, α = 106.7 °, β = 112.0 °, γ = 107.7 °
   Mg: 6 O at 2.05–2.26 Å
   Ti: 6 O at 1.89–2.14 Å, 1 to 2 Ni at 2.54–2.57 Å
   Ni: 4 O at 1.96–2.12 Å, 1 to 2 Ti at 2.54–2.57 Å
   O: 2 Ti at 1.89–2.14 Å, 1 to 2 Ni at 1.96–2.12 Å, 1 Mg at 2.05–2.26 Å
2) P1, 110.5 Å³ per formula unit, relative energy 58 meV/atom; a = 5.019 Å, b = 5.064 Å, c = 5.644 Å, α = 87.3 °, β = 64.1 °, γ = 61.1 °
   Mg: 6 O at 2.03–2.05 Å
   Ti: 6 O at 1.87–2.23 Å, 0 to 1 Ni at 2.54 Å
   Ni: 5 to 6 O at 1.99–2.34 Å, 0 to 1 Ti at 2.54 Å
   O: 1 to 2 Ni at 1.99–2.34 Å, 1 Mg at 2.03–2.05 Å, 2 Ti at 1.87–2.23 Å
3) R3, 112.9 Å³ per formula unit, relative energy 13 meV/atom; a = 5.154 Å, c = 14.724 Å
   Mg: 6 O at 1.99–2.28 Å
   Ti: 6 O at 1.99–2.01 Å, 1 Ti at 2.52 Å
   Ni: 3 to 6 O at 1.98–2.23 Å
   O: 1 Mg at 1.99–2.28 Å, 2 Ti at 1.99–2.01 Å, 1 to 2 Ni at 1.98–2.23 Å

Li2NiTi4P4O20 polymorphs (±20 kJ/mol)

1) P-1, 337.9 Å³ per formula unit, relative energy 0.0 kJ/mol
   Li: 6 O at 1.99–2.20 Å
   Ti: 6 O at 1.71–2.23 Å
   Ni: 6 O at 2.02–2.10 Å
   P: 4 O at 1.52–1.54 Å
   O: 0 to 1 P at 1.52–1.54 Å, 1 to 2 Ti at 1.71–2.23 Å, 0 to 2 Li at 1.99–2.20 Å, 0 to 1 Ni at 2.02–2.10 Å

2) P2_1/c, 337.1 Å³ per formula unit, relative energy 16.2 kJ/mol
   Li: 6 O at 2.01–2.31 Å
   Ti: 6 O at 1.67–2.29 Å
   Ni: 6 O at 2.03–2.14 Å
   P: 4 O at 1.52–1.56 Å
   O: 0 to 1 P at 1.52–1.56 Å, 1 to 2 Ti at 1.67–2.29 Å, 0 to 1 Li at 2.01–2.31 Å, 0 to 1 Ni at 2.03–2.14 Å

3) P-1, 337.2 Å³ per formula unit, relative energy 15.9 kJ/mol
   Li: 6 O at 1.98–2.21 Å
   Ti: 6 O at 1.68–2.29 Å
   Ni: 6 O at 2.03–2.12 Å
   P: 4 O at 1.52–1.57 Å
   O: 0 to 1 P at 1.52–1.57 Å, 1 to 2 Ti at 1.68–2.29 Å, 0 to 1 Ni at 2.03–2.12 Å, 0 to 1 Li at 1.98–2.21 Å

Isostructural Ni2Ti3GP6O24, G = V, Cr, Mn, Fe and Co, R3 (No. 146) (±3 kJ/mol per atom)

| compound | a (Å) | c (Å) | volume per formula unit (Å³) | formation energy (kJ/mol) |
| --- | --- | --- | --- | --- |
| Ni2Ti3VP6O24 | 8.524 | 20.310 | 426.0 | -9009 |
| Ni2Ti3CrP6O24 | 8.507 | 20.277 | 423.6 | -8948 |
| Ni2Ti3MnP6O24 | 8.543 | 20.276 | 427.2 | -8934 |
| Ni2Ti3FeP6O24 | 8.522 | 20.259 | 424.7 | -8807 |
| Ni2Ti3CoP6O24 | 8.511 | 20.259 | 423.6 | -8764 |

Ti2NiCu polymorphs (±0.6 kcal/mol)

1) P4/mmm, 56.0 Å³ per formula unit, energy above the lowest 1.2 kcal/mol; a = 3.026 Å, c = 6.118 Å
   Ti (0.500, 0.500, 0.756): 4 Ni at 2.61 Å, 4 Cu at 2.65 Å, 6 Ti at 2.99–3.13 Å
   Cu (0.000, 0.000, 0.500): 8 Ti at 2.65 Å, 4 Cu at 3.03 Å, 2 Ni at 3.06 Å
   Ni (0.000, 0.000, 0.000): 8 Ti at 2.61 Å, 4 Ni at 3.03 Å, 2 Cu at 3.06 Å

2) Pmm2, 55.4 Å³ per formula unit, energy above the lowest 0.0 kcal/mol; a = 2.781 Å, b = 4.330 Å, c = 4.604 Å
   Ti (0.000, 0.000, 0.212): 4 Ni at 2.58–2.80 Å, 4 Cu at 2.62 Å, 6 Ti at 2.78–3.42 Å
   Ti (0.000, 0.500, 0.787): 4 Cu at 2.57–2.81 Å, 4 Ni at 2.62 Å, 6 Ti at 2.78–3.42 Å
   Cu (0.500, 0.500, 0.317): 8 Ti at 2.57–2.81 Å, 2 Ni at 2.75 Å, 2 Cu at 2.78 Å
   Ni (0.500, 0.000, 0.684): 8 Ti at 2.58–2.80 Å, 2 Cu at 2.75 Å, 2 Ni at 2.78 Å

Relaxed crystal structures (±1.2 kcal/mol per atom)

Ni3Ti7N10
Space group Imm2 (No. 44), 40 atoms in the conventional cell
Cell: a = 5.308 Å, b = 14.078 Å, c = 5.033 Å
Ti ×4 at 0.0000 0.5995 0.5009; neighbours 6 N at 2.05–2.14 Å, 5 Ti at 2.65–2.90 Å, 1 Ni at 2.66 Å
Ti ×4 at 0.0000 0.7005 0.0029; neighbours 6 N at 2.11–2.16 Å, 3 Ni at 2.65–2.67 Å, 3 Ti at 2.81–2.90 Å
Ti ×4 at 0.0000 0.8998 0.0127; neighbours 6 N at 2.05–2.12 Å, 1 Ni at 2.64 Å, 5 Ti at 2.65–2.85 Å
Ti ×2 at 0.0000 0.0000 0.5047; neighbours 6 N at 2.12–2.19 Å, 2 Ni at 2.67 Å, 2 Ti at 2.85 Å
Ni ×2 at 0.5000 0.0000 0.4492; neighbours 4 N at 2.02 Å, 4 Ti at 2.66 Å
Ni ×4 at 0.0000 0.7982 0.4526; neighbours 6 N at 1.98–2.41 Å, 4 Ti at 2.64–2.67 Å
N ×8 at 0.2572 0.8012 0.8467; neighbours 2 Ni at 1.98–2.41 Å, 4 Ti at 2.05–2.16 Å
N ×8 at 0.2515 0.8996 0.3346; neighbours 2 Ni at 2.02–2.04 Å, 4 Ti at 2.10–2.14 Å
N ×4 at 0.2394 0.0000 0.8585; neighbours 5 Ti at 2.05–2.19 Å
Volume 188.1 Å³ per formula unit, formation energy -430 kcal/mol

NaErRe4O20
Space group P-4n2 (No. 118), 52 atoms in the conventional cell
Cell: a = 12.114 Å, c = 5.660 Å
Na ×2 at 0.0000 0.0000 0.5000; neighbours 8 O at 2.52 Å
Er ×2 at 0.5000 0.0000 0.7500; neighbours 8 O at 2.20–2.51 Å
Re ×8 at 0.7215 0.4174 0.5366; neighbours 4 O at 1.71–1.79 Å
O ×8 at 0.9578 0.1852 0.6834; neighbours 1 Re at 1.72 Å, 1 Na at 2.52 Å
O ×8 at 0.4811 0.3614 0.6680; neighbours 1 Re at 1.72 Å, 1 Na at 2.53 Å
O ×8 at 0.4526 0.1369 0.5147; neighbours 1 Re at 1.79 Å, 1 Er at 2.20 Å
O ×8 at 0.7778 0.2064 0.9889; neighbours 1 Re at 1.71 Å
O ×8 at 0.6517 0.0723 0.4902; neighbours 1 Er at 2.51 Å
Volume 415.4 Å³ per formula unit, formation energy -723 kcal/mol
Same arrangement of atoms: NaEuRe4O20

Isostructural R2TiO5, R = Ho, Er, Tm, Yb and Lu, Cmcm (No. 63) (±0.7 kcal/mol per atom)

compound,a (Å),b (Å),c (Å),R–O distance (Å),formation energy from the elements (kcal/mol)
Ho2TiO5,4.037,10.962,10.363,2.16,-671
Er2TiO5,4.030,10.904,10.341,2.16,-675
Tm2TiO5,4.022,10.844,10.312,2.15,-676
Yb2TiO5,4.011,10.792,10.289,2.14,-647
Lu2TiO5,4.001,10.736,10.277,2.13,-678